## Relaxed crystal structures (computed, ±0.05 eV/atom)

KBi3F10
Space group Fm-3m (No. 225), 112 atoms in the conventional cell
Cell: a = 11.887 Å
K ×8 at 0.2500 0.7500 0.7500
Bi ×24 at 0.2408 0.0000 0.0000
F ×48 at 0.0000 0.1638 0.6638
F ×32 at 0.1163 0.6163 0.6163
Volume 209.9 Å³ per formula unit, formation energy -2.480 eV/atom
Same arrangement of atoms: KY3F10, RbGd3F10, RbSm3F10, RbTb3F10

---

LiBeCu2
Space group Cm (No. 8), 8 atoms in the conventional cell
Cell: a = 8.529 Å, b = 2.549 Å, c = 4.154 Å, β = 104.06 °
Li ×2 at 0.2471 0.0000 0.7722
Be ×2 at 0.9898 0.5000 0.4613
Cu ×2 at 0.2585 0.5000 0.2846
Cu ×2 at 0.0049 0.0000 0.9819
Volume 43.8 Å³ per formula unit, formation energy 0.041 eV/atom

---

Li3Co2Si2O8
Space group P1 (No. 1), 60 atoms in the conventional cell
Cell: a = 9.628 Å, b = 9.722 Å, c = 9.750 Å, α = 96.74 °, β = 114.49 °, γ = 117.00 °
Li ×1 at 0.7749 0.7359 0.3230
Li ×1 at 0.0003 0.8379 0.6794
Li ×1 at 0.4976 0.3352 0.6624
Li ×1 at 0.9854 0.1698 0.3316
Li ×1 at 0.7705 0.2386 0.8313
Li ×1 at 0.9949 0.6608 0.8487
Li ×1 at 0.4896 0.1567 0.8515
Li ×1 at 0.5671 0.9006 0.1862
Li ×1 at 0.1025 0.4359 0.1850
Li ×1 at 0.2620 0.7263 0.8098
Li ×1 at 0.4954 0.6646 0.3478
Li ×1 at 0.1818 0.2079 0.7095
Co ×1 at 0.0029 0.9063 0.1129
Co ×1 at 0.0030 0.5876 0.4048
Co ×1 at 0.9870 0.3955 0.5959
Co ×1 at 0.5029 0.9022 0.6065
Co ×1 at 0.4822 0.3963 0.1071
Co ×1 at 0.9904 0.0873 0.9047
Co ×1 at 0.4896 0.5803 0.8940
Co ×1 at 0.5025 0.0999 0.4045
Si ×1 at 0.8087 0.5342 0.0348
Si ×1 at 0.6735 0.9629 0.9779
Si ×1 at 0.6928 0.4794 0.4802
Si ×1 at 0.1836 0.9707 0.4783
Si ×1 at 0.8238 0.0319 0.5362
Si ×1 at 0.3117 0.5326 0.5321
Si ×1 at 0.3154 0.0264 0.0351
Si ×1 at 0.1767 0.4646 0.9640
O ×1 at 0.9450 0.7008 0.0185
O ×1 at 0.6889 0.3726 0.8745
O ×1 at 0.9379 0.5166 0.1958
O ×1 at 0.6770 0.5796 0.0731
O ×1 at 0.8227 0.9327 0.9617
O ×1 at 0.8182 0.4303 0.4333
O ×1 at 0.3292 0.9447 0.4510
O ×1 at 0.5935 0.0219 0.8303
O ×1 at 0.5916 0.5232 0.3292
O ×1 at 0.7491 0.0735 0.1536
O ×1 at 0.8189 0.6276 0.6487
O ×1 at 0.0624 0.9958 0.3179
O ×1 at 0.2943 0.1243 0.6433
O ×1 at 0.9747 0.1980 0.5306
O ×1 at 0.4651 0.6946 0.5302
O ×1 at 0.4467 0.1927 0.0200
O ×1 at 0.5036 0.7743 0.9426
O ×1 at 0.5512 0.3041 0.4875
O ×1 at 0.0321 0.7937 0.4740
O ×1 at 0.7015 0.8709 0.3747
O ×1 at 0.9539 0.0135 0.6953
O ×1 at 0.1725 0.3798 0.3655
O ×1 at 0.2037 0.8666 0.8754
O ×1 at 0.4114 0.4837 0.6858
O ×1 at 0.4320 0.0016 0.2002
O ×1 at 0.6903 0.0797 0.5690
O ×1 at 0.1932 0.5933 0.5822
O ×1 at 0.1739 0.0575 0.0676
O ×1 at 0.3019 0.4109 0.9194
O ×1 at 0.0882 0.5213 0.8188
O ×1 at 0.2957 0.5964 0.1427
O ×1 at 0.0113 0.2956 0.9526
Volume 171.4 Å³ per formula unit, formation energy -2.307 eV/atom

---

LiBiP2O7
Space group P-1 (No. 2), 22 atoms in the conventional cell
Cell: a = 6.708 Å, b = 6.731 Å, c = 6.825 Å, α = 78.25 °, β = 64.06 °, γ = 82.79 °
Li ×2 at 0.6116 0.6820 0.4274
Bi ×2 at 0.1268 0.1963 0.2251
P ×2 at 0.2263 0.6670 0.2784
P ×2 at 0.6530 0.1131 0.1886
O ×2 at 0.0876 0.5233 0.2488
O ×2 at 0.3716 0.7908 0.0401
O ×2 at 0.7452 0.8995 0.1622
O ×2 at 0.0699 0.8343 0.4045
O ×2 at 0.4153 0.1331 0.3578
O ×2 at 0.3856 0.5713 0.3704
O ×2 at 0.8013 0.2489 0.2145
Volume 135.5 Å³ per formula unit, formation energy -2.285 eV/atom